Relaxed crystal structures (computed, from a machine-learned potential, ±0.05 eV per atom)

### Sr3CoNbO7
Space group I4mm (No. 107), 24 atoms in the conventional cell
Cell: a = 3.906 Å, c = 21.016 Å
Sr ×2; neighbours 9 O at 2.33–2.76 Å
Sr ×2; neighbours 9 O at 2.61–2.78 Å
Sr ×2; neighbours 12 O at 2.55–3.17 Å
Nb ×2; neighbours 6 O at 1.88–2.05 Å
Co ×2; neighbours 6 O at 1.96–2.34 Å
O ×4; neighbours 2 Co at 1.96 Å, 4 Sr at 2.55–2.66 Å
O ×4; neighbours 2 Nb at 1.96 Å, 4 Sr at 2.72–3.17 Å
O ×2; neighbours 1 Nb at 1.88 Å, 1 Co at 2.34 Å, 4 Sr at 2.81 Å
O ×2; neighbours 1 Co at 1.97 Å, 5 Sr at 2.33–2.78 Å
O ×2; neighbours 1 Nb at 2.05 Å, 5 Sr at 2.61–2.76 Å
Volume 160.3 Å³ per formula unit, formation energy -33.35 eV per formula unit

### Sr3CoNb2O9
Space group P2_1/c (No. 14), 60 atoms in the conventional cell
Cell: a = 11.457 Å, b = 5.343 Å, c = 16.014 Å, β = 102.53 °
Sr ×4; neighbours 9 O at 2.51–3.12 Å
Sr ×4; neighbours 9 O at 2.53–2.98 Å
Sr ×4; neighbours 9 O at 2.51–3.23 Å
Nb ×4; neighbours 4 O at 1.73–1.95 Å
Nb ×4; neighbours 6 O at 1.90–2.01 Å
Co ×2; neighbours 2 O at 1.86 Å
Co ×2; neighbours 6 O at 1.87–2.00 Å
O ×4; neighbours 1 Co at 1.87 Å, 1 Nb at 1.91 Å, 4 Sr at 2.53–2.96 Å
O ×4; neighbours 1 Nb at 2.00 Å, 4 Sr at 2.61–2.87 Å
O ×4; neighbours 2 Nb at 1.95 Å, 1 Sr at 2.72 Å
O ×4; neighbours 1 Nb at 1.99 Å, 4 Sr at 2.65–2.75 Å
O ×4; neighbours 2 Nb at 1.97–2.01 Å, 4 Sr at 2.51–3.23 Å
O ×4; neighbours 1 Co at 1.88 Å, 1 Nb at 1.90 Å, 4 Sr at 2.51–2.98 Å
O ×4; neighbours 1 Nb at 1.84 Å, 1 Co at 1.86 Å, 1 Sr at 2.65 Å
O ×4; neighbours 1 Nb at 1.73 Å, 1 Sr at 2.52 Å
O ×4; neighbours 1 Co at 2.00 Å, 4 Sr at 2.54–2.70 Å
Volume 239.2 Å³ per formula unit, formation energy -40.59 eV per formula unit

### Sr2CoNbO6
Space group Fm-3m (No. 225), 40 atoms in the conventional cell
Cell: a = 7.729 Å
Sr ×8; neighbours 12 O at 2.73 Å
Nb ×4; neighbours 6 O at 1.96 Å
Co ×4; neighbours 6 O at 1.90 Å
O ×24; neighbours 1 Co at 1.90 Å, 1 Nb at 1.96 Å, 4 Sr at 2.73 Å
Volume 115.4 Å³ per formula unit, formation energy -27.86 eV per formula unit

### Nb2Co12P7
Space group P-6 (No. 174), 21 atoms in the conventional cell
Cell: a = 8.839 Å, c = 3.498 Å
Nb ×1; neighbours 6 P at 2.72 Å, 12 Co at 2.83–3.40 Å, 2 Nb at 3.50 Å
Nb ×1; neighbours 6 P at 2.73 Å, 12 Co at 2.88–3.15 Å, 2 Nb at 3.50 Å
Co ×3; neighbours 4 P at 2.15–2.21 Å, 7 Co at 2.50–2.64 Å, 1 Nb at 2.97 Å
Co ×3; neighbours 4 P at 2.16–2.26 Å, 5 Co at 2.50–2.66 Å, 3 Nb at 2.88–3.03 Å
Co ×3; neighbours 5 P at 2.24–2.45 Å, 9 Co at 2.63–2.97 Å, 1 Nb at 3.40 Å
Co ×3; neighbours 4 P at 2.13–2.32 Å, 5 Co at 2.51–2.69 Å, 3 Nb at 2.83–3.15 Å
P ×1; neighbours 9 Co at 2.15–2.45 Å
P ×3; neighbours 7 Co at 2.16–2.32 Å, 2 Nb at 2.73 Å
P ×3; neighbours 7 Co at 2.13–2.45 Å, 2 Nb at 2.72 Å
Volume 236.7 Å³ per formula unit, formation energy -13.77 eV per formula unit

### Nb2Co4P3
Space group P-62m (No. 189), 36 atoms in the conventional cell
Cell: a = 11.875 Å, c = 3.580 Å
Nb ×3; neighbours 6 P at 2.74 Å, 10 Co at 2.75–3.17 Å, 4 Nb at 3.58–3.61 Å
Nb ×2; neighbours 6 P at 2.72 Å, 9 Co at 2.93–3.06 Å, 5 Nb at 3.48–3.58 Å
Nb ×3; neighbours 6 P at 2.39–3.27 Å, 8 Co at 2.71–2.74 Å, 4 Nb at 3.48–3.58 Å
Co ×3; neighbours 4 P at 2.16–2.29 Å, 4 Co at 2.55 Å, 4 Nb at 2.72–2.88 Å
Co ×6; neighbours 4 P at 2.18–2.28 Å, 4 Co at 2.55 Å, 4 Nb at 2.71–3.06 Å
Co ×6; neighbours 4 P at 2.17–2.37 Å, 3 Co at 2.56–2.67 Å, 5 Nb at 2.74–3.17 Å
Co ×1; neighbours 3 P at 2.07 Å, 6 Nb at 2.75 Å
P ×3; neighbours 5 Co at 2.07–2.22 Å, 5 Nb at 2.74–3.27 Å
P ×6; neighbours 5 Co at 2.17–2.29 Å, 4 Nb at 2.58–2.72 Å
P ×3; neighbours 6 Co at 2.18–2.37 Å, 3 Nb at 2.39–2.74 Å
Volume 109.3 Å³ per formula unit, formation energy -7.19 eV per formula unit

### Nb8Co2PdSb4
Space group I-42m (No. 121), 30 atoms in the conventional cell
Cell: a = 10.454 Å, c = 4.893 Å
Nb ×16; neighbours 2 Co at 2.58–2.62 Å, 4 Sb at 2.87–3.05 Å, 7 Nb at 2.91–3.25 Å, 1 Pd at 3.42 Å
Co ×4; neighbours 2 Co at 2.45 Å, 8 Nb at 2.58–2.62 Å
Sb ×8; neighbours 1 Pd at 2.60 Å, 8 Nb at 2.87–3.05 Å
Pd ×2; neighbours 4 Sb at 2.60 Å, 8 Nb at 3.42 Å
Volume 267.4 Å³ per formula unit, formation energy -5.77 eV per formula unit